Relaxed crystal structures (calculated, ±1.2 kcal/mol per atom)

Be4MnAl
Space group F-43m (No. 216), 24 atoms in the conventional cell
Cell: a = 6.081 Å
Mn ×4 at 0.0000 0.0000 0.0000; neighbours 12 Be at 2.52 Å, 4 Al at 2.63 Å
Be ×16 at 0.6266 0.6266 0.3734; neighbours 6 Be at 2.12–2.18 Å, 3 Mn at 2.52 Å, 3 Al at 2.52 Å
Al ×4 at 0.7500 0.7500 0.7500; neighbours 12 Be at 2.52 Å, 4 Mn at 2.63 Å
Volume 56.2 Å³ per formula unit, formation energy -22 kcal/mol
Same arrangement of atoms: ScNi4In, TbHoCo4, LuNi4Au, SmYFe4

---

Na2Zn2TiSiO7
Space group Pbca (No. 61), 104 atoms in the conventional cell
Cell: a = 5.172 Å, b = 20.034 Å, c = 11.660 Å
Na ×8 at 0.7535 0.3284 0.1637; neighbours 7 O at 2.23–3.01 Å
Na ×8 at 0.7339 0.9973 0.6769; neighbours 7 O at 2.30–3.03 Å
Ti ×8 at 0.7881 0.3356 0.6834; neighbours 6 O at 1.88–2.09 Å
Zn ×8 at 0.7542 0.7606 0.4180; neighbours 4 O at 1.94 Å
Zn ×8 at 0.7869 0.0703 0.4233; neighbours 4 O at 1.92–1.99 Å
Si ×8 at 0.7784 0.4119 0.4281; neighbours 4 O at 1.62–1.67 Å
O ×8 at 0.6992 0.1518 0.8504; neighbours 1 Si at 1.62 Å, 1 Zn at 1.94 Å, 3 Na at 2.23–2.90 Å
O ×8 at 0.6536 0.4018 0.5587; neighbours 1 Si at 1.67 Å, 1 Zn at 1.99 Å, 1 Ti at 2.09 Å, 1 Na at 2.43 Å
O ×8 at 0.6648 0.0210 0.8692; neighbours 1 Si at 1.62 Å, 1 Zn at 1.95 Å, 3 Na at 2.32–3.03 Å
O ×8 at 0.9540 0.2866 0.8042; neighbours 2 Ti at 1.92–1.99 Å, 1 Zn at 1.95 Å, 2 Na at 2.80–3.01 Å
O ×8 at 0.5841 0.3918 0.7959; neighbours 2 Ti at 1.92–2.03 Å, 1 Zn at 1.97 Å, 2 Na at 2.70 Å
O ×8 at 0.5912 0.0829 0.5613; neighbours 1 Si at 1.63 Å, 1 Zn at 1.92 Å, 2 Na at 2.30 Å
O ×8 at 0.8973 0.2757 0.5686; neighbours 1 Ti at 1.88 Å, 2 Zn at 1.95 Å, 1 Na at 2.48 Å
Volume 151.0 Å³ per formula unit, formation energy -776 kcal/mol

---

Nd2SO2
Space group P-3m1 (No. 164), 5 atoms in the conventional cell
Cell: a = 3.919 Å, c = 6.744 Å
Nd ×2 at 0.6667 0.3333 0.2203; neighbours 4 O at 2.34 Å, 3 S at 2.95 Å
S ×1 at 0.0000 0.0000 0.5000; neighbours 6 Nd at 2.95 Å
O ×2 at 0.3333 0.6667 0.1292; neighbours 4 Nd at 2.34 Å
Volume 89.7 Å³ per formula unit, formation energy -400 kcal/mol
Same arrangement of atoms: Zr2N2S, Gd2SO2, MgBe2N2, SrZn2N2